# Relaxed crystal structures (calculated, ±3 kJ/mol per atom)

### V2OF5
Space group Cc (No. 9), 64 atoms in the conventional cell
Cell: a = 6.831 Å, b = 6.831 Å, c = 16.793 Å, β = 90.09 °
V ×4 at 0.0168 0.9999 0.1538
V ×4 at 0.9974 0.9999 0.3388
V ×4 at 0.4989 0.9997 0.0888
V ×4 at 0.4978 0.9821 0.4038
O ×4 at 0.2041 0.9991 0.0946
O ×4 at 0.4978 0.7947 0.3445
F ×4 at 0.1789 0.9993 0.2506
F ×4 at 0.2133 0.0039 0.4105
F ×4 at 0.4977 0.7852 0.1606
F ×4 at 0.4976 0.8194 0.5003
F ×4 at 0.4981 0.7894 0.8395
F ×4 at 0.4933 0.7843 0.6601
F ×4 at 0.4980 0.8305 0.9985
F ×4 at 0.7882 0.0024 0.0894
F ×4 at 0.7827 0.0030 0.4102
F ×4 at 0.8287 0.0018 0.2483
Volume 98.0 Å³ per formula unit, formation energy -2298 kJ/mol

### V2OF5
Space group Pc (No. 7), 16 atoms in the conventional cell
Cell: a = 5.285 Å, b = 5.085 Å, c = 7.366 Å, β = 93.82 °
V ×2 at 0.5263 0.9817 0.5066
V ×2 at 0.0033 0.4954 0.4990
O ×2 at 0.7824 0.1923 0.0448
F ×2 at 0.9984 0.3936 0.7495
F ×2 at 0.6949 0.3049 0.4458
F ×2 at 0.2996 0.3046 0.0563
F ×2 at 0.2055 0.1891 0.4482
F ×2 at 0.4897 0.1092 0.7498
Volume 98.7 Å³ per formula unit, formation energy -2324 kJ/mol

# Relaxed crystal structures (±0.03 eV per atom)

### V3O5F
Space group C2 (No. 5), 36 atoms in the conventional cell
Cell: a = 6.225 Å, b = 6.634 Å, c = 8.822 Å, β = 90.31 °
V ×4 at 0.5016 0.5066 0.1433; neighbours 5 O at 1.81–2.11 Å, 1 F at 2.12 Å, 1 V at 2.53 Å
V ×2 at 0.5000 0.5016 0.5000; neighbours 4 O at 1.91–2.00 Å, 2 F at 2.00 Å
V ×2 at 0.5000 0.0088 0.0000; neighbours 6 O at 1.94–2.03 Å
V ×4 at 0.4997 0.9608 0.3348; neighbours 5 O at 1.71–1.95 Å, 1 F at 2.27 Å
O ×2 at 0.5000 0.7113 0.0000; neighbours 3 V at 1.86–1.97 Å
O ×4 at 0.5021 0.7027 0.6691; neighbours 3 V at 1.71–2.11 Å
O ×4 at 0.2891 0.0054 0.1744; neighbours 3 V at 1.81–2.03 Å
O ×4 at 0.2962 0.0047 0.8283; neighbours 3 V at 1.87–1.97 Å
O ×4 at 0.3062 0.0053 0.5000; neighbours 3 V at 1.91 Å
O ×2 at 0.5000 0.3009 0.0000; neighbours 3 V at 1.86–1.94 Å
F ×4 at 0.4979 0.3032 0.3289; neighbours 3 V at 2.00–2.27 Å
Volume 91.1 Å³ per formula unit, formation energy -23.54 eV per formula unit

### V6O5F19
Space group Cm (No. 8), 60 atoms in the conventional cell
Cell: a = 5.935 Å, b = 23.467 Å, c = 5.798 Å, β = 98.21 °
V ×4 at 0.1575 0.8332 0.0809; neighbours 1 O at 1.59 Å, 4 F at 1.72–2.23 Å
V ×4 at 0.1495 0.6677 0.5672; neighbours 2 O at 1.56–2.17 Å, 3 F at 1.74–1.78 Å
V ×2 at 0.1120 0.5000 0.0445; neighbours 1 O at 1.57 Å, 4 F at 1.73–1.93 Å
V ×2 at 0.6222 0.5000 0.5357; neighbours 5 F at 1.71–1.94 Å
O ×2 at 0.9332 0.5000 0.2187; neighbours 1 V at 1.57 Å
O ×4 at 0.8615 0.3356 0.2909; neighbours 2 V at 1.59–2.17 Å
O ×4 at 0.4807 0.8321 0.7510; neighbours 1 V at 1.56 Å
F ×2 at 0.8936 0.5000 0.7633; neighbours 2 V at 1.93 Å
F ×4 at 0.2064 0.7669 0.9700; neighbours 1 V at 1.72 Å
F ×4 at 0.1704 0.5977 0.4738; neighbours 1 V at 1.74 Å
F ×4 at 0.1733 0.4299 0.9828; neighbours 1 V at 1.73 Å
F ×4 at 0.1554 0.7365 0.4551; neighbours 1 V at 1.74 Å
F ×4 at 0.4177 0.6670 0.2180; neighbours 1 V at 1.73 Å
F ×2 at 0.3810 0.5000 0.2724; neighbours 2 V at 1.92–1.94 Å
F ×4 at 0.4190 0.6704 0.7468; neighbours 2 V at 1.78–2.23 Å
F ×2 at 0.4360 0.5000 0.7433; neighbours 1 V at 1.75 Å
F ×4 at 0.6894 0.6012 0.9573; neighbours 1 V at 1.72 Å
F ×4 at 0.6788 0.4311 0.4673; neighbours 1 V at 1.71 Å
Volume 399.6 Å³ per formula unit, formation energy -79.64 eV per formula unit

### V3OF11
Space group P2_1 (No. 4), 30 atoms in the conventional cell
Cell: a = 5.364 Å, b = 5.023 Å, c = 13.948 Å, β = 99.03 °
V ×2 at 0.9693 0.5317 0.8387; neighbours 1 O at 1.59 Å, 5 F at 1.73–2.20 Å
V ×2 at 0.2499 0.4926 0.4999; neighbours 6 F at 1.72–1.93 Å
V ×2 at 0.4451 0.0234 0.8314; neighbours 5 F at 1.72–1.94 Å, 1 O at 2.14 Å
O ×2 at 0.2220 0.6989 0.8690; neighbours 2 V at 1.59–2.14 Å
F ×2 at 0.9407 0.2932 0.4680; neighbours 2 V at 1.92 Å
F ×2 at 0.1280 0.2156 0.8024; neighbours 2 V at 1.91–1.94 Å
F ×2 at 0.9337 0.3787 0.9474; neighbours 1 V at 1.74 Å
F ×2 at 0.1097 0.1088 0.2829; neighbours 1 V at 1.73 Å
F ×2 at 0.2777 0.3761 0.6170; neighbours 1 V at 1.72 Å
F ×2 at 0.2200 0.5994 0.3816; neighbours 1 V at 1.72 Å
F ×2 at 0.3838 0.8714 0.7199; neighbours 1 V at 1.72 Å
F ×2 at 0.2549 0.3115 0.1350; neighbours 2 V at 1.92 Å
F ×2 at 0.4434 0.1910 0.4680; neighbours 2 V at 1.92 Å
F ×2 at 0.6148 0.3099 0.7985; neighbours 2 V at 1.80–2.20 Å
F ×2 at 0.4497 0.0979 0.9520; neighbours 1 V at 1.72 Å
Volume 185.5 Å³ per formula unit, formation energy -41.68 eV per formula unit

### V3OF11
Space group P1 (No. 1), 30 atoms in the conventional cell
Cell: a = 5.044 Å, b = 5.373 Å, c = 13.915 Å, α = 80.85 °, β = 89.74 °, γ = 89.06 °
V ×1 at 0.0059 0.0077 0.0001; neighbours 6 F at 1.72–1.94 Å
V ×1 at 0.4670 0.1196 0.6706; neighbours 1 O at 1.59 Å, 5 F at 1.73–2.23 Å
V ×1 at 0.9771 0.3115 0.3315; neighbours 5 F at 1.72–1.94 Å, 1 O at 2.16 Å
V ×1 at 0.5063 0.5078 0.0000; neighbours 6 F at 1.72–1.94 Å
V ×1 at 0.9751 0.6445 0.6636; neighbours 5 F at 1.72–1.94 Å, 1 O at 2.16 Å
V ×1 at 0.4690 0.7867 0.3384; neighbours 1 O at 1.59 Å, 5 F at 1.73–2.23 Å
O ×1 at 0.3035 0.5357 0.3671; neighbours 2 V at 1.59–2.16 Å
O ×1 at 0.3018 0.8682 0.6986; neighbours 2 V at 1.59–2.16 Å
F ×1 at 0.1892 0.0111 0.3660; neighbours 2 V at 1.92 Å
F ×1 at 0.3065 0.2040 0.0282; neighbours 2 V at 1.92–1.94 Å
F ×1 at 0.6931 0.1434 0.3003; neighbours 2 V at 1.80–2.23 Å
F ×1 at 0.1172 0.0310 0.8820; neighbours 1 V at 1.72 Å
F ×1 at 0.3949 0.2074 0.5484; neighbours 1 V at 1.73 Å
F ×1 at 0.1288 0.3707 0.2196; neighbours 1 V at 1.72 Å
F ×1 at 0.6159 0.1497 0.7802; neighbours 1 V at 1.73 Å
F ×1 at 0.9056 0.3135 0.4521; neighbours 1 V at 1.72 Å
F ×1 at 0.6196 0.4717 0.1178; neighbours 1 V at 1.72 Å
F ×1 at 0.1865 0.3434 0.6978; neighbours 2 V at 1.92 Å
F ×1 at 0.2063 0.6989 0.0332; neighbours 2 V at 1.91 Å
F ×1 at 0.8070 0.3149 0.9665; neighbours 2 V at 1.91 Å
F ×1 at 0.6902 0.4768 0.6329; neighbours 2 V at 1.80–2.23 Å
F ×1 at 0.7854 0.6298 0.3008; neighbours 2 V at 1.90–1.94 Å
F ×1 at 0.4050 0.5498 0.8806; neighbours 1 V at 1.72 Å
F ×1 at 0.1265 0.7026 0.5516; neighbours 1 V at 1.72 Å
F ×1 at 0.3950 0.8739 0.2164; neighbours 1 V at 1.73 Å
F ×1 at 0.9057 0.6454 0.7844; neighbours 1 V at 1.72 Å
F ×1 at 0.6203 0.8175 0.4475; neighbours 1 V at 1.73 Å
F ×1 at 0.9039 0.9846 0.1190; neighbours 1 V at 1.72 Å
F ×1 at 0.7073 0.8152 0.9715; neighbours 2 V at 1.92–1.94 Å
F ×1 at 0.7843 0.9631 0.6334; neighbours 2 V at 1.90–1.94 Å
Volume 186.1 Å³ per formula unit, formation energy -41.69 eV per formula unit

### V6O7F5
Space group P1 (No. 1), 18 atoms in the conventional cell
Cell: a = 5.465 Å, b = 5.477 Å, c = 7.177 Å, α = 73.14 °, β = 72.96 °, γ = 72.04 °
V ×1 at 0.6967 0.6891 0.8282; neighbours 3 O at 1.87–1.96 Å, 3 F at 2.06–2.10 Å, 1 V at 2.82 Å
V ×1 at 0.3394 0.3340 0.6674; neighbours 4 O at 1.89–2.10 Å, 2 F at 2.00 Å
V ×1 at 0.6523 0.6531 0.3181; neighbours 4 O at 1.89–1.97 Å, 2 F at 2.07–2.10 Å
V ×1 at 0.3050 0.3048 0.1912; neighbours 4 O at 1.84–1.90 Å, 2 F at 2.19 Å, 1 V at 2.87 Å
V ×1 at 0.9920 0.9933 0.5060; neighbours 4 O at 1.91–1.99 Å, 2 F at 1.99 Å, 2 V at 2.82–2.87 Å
V ×1 at 0.0051 0.0030 0.0041; neighbours 2 O at 1.91–1.98 Å, 4 F at 1.96–1.99 Å
O ×1 at 0.6382 0.0456 0.6614; neighbours 3 V at 1.89–1.96 Å
O ×1 at 0.9623 0.3563 0.3373; neighbours 3 V at 1.84–1.99 Å
O ×1 at 0.2357 0.2373 0.9689; neighbours 3 V at 1.90–2.02 Å
O ×1 at 0.7795 0.7830 0.0292; neighbours 3 V at 1.87–1.97 Å
O ×1 at 0.4287 0.4313 0.3538; neighbours 3 V at 1.88–2.10 Å
O ×1 at 0.0373 0.6349 0.6617; neighbours 3 V at 1.88–1.94 Å
O ×1 at 0.3556 0.9636 0.3360; neighbours 3 V at 1.84–1.99 Å
F ×1 at 0.5662 0.5769 0.6322; neighbours 3 V at 2.00–2.10 Å
F ×1 at 0.8915 0.8908 0.2998; neighbours 3 V at 1.99–2.07 Å
F ×1 at 0.1032 0.0976 0.7073; neighbours 3 V at 1.99–2.01 Å
F ×1 at 0.6998 0.3074 0.0010; neighbours 3 V at 1.96–2.19 Å
F ×1 at 0.3114 0.6980 0.9965; neighbours 3 V at 1.97–2.21 Å
Volume 190.7 Å³ per formula unit, formation energy -49.37 eV per formula unit

### V3O4F2
Space group Pc (No. 7), 18 atoms in the conventional cell
Cell: a = 4.549 Å, b = 4.570 Å, c = 10.094 Å, β = 116.12 °
V ×2 at 0.1736 0.7281 0.1576; neighbours 4 O at 1.89–2.00 Å, 2 F at 2.05–2.08 Å, 1 V at 2.85 Å
V ×2 at 0.8602 0.7036 0.8435; neighbours 4 O at 1.74–1.95 Å, 2 F at 2.09–2.12 Å, 1 V at 2.85 Å
V ×2 at 0.4837 0.7489 0.5035; neighbours 4 O at 1.89–2.00 Å, 2 F at 2.06 Å
O ×2 at 0.7949 0.5384 0.9946; neighbours 3 V at 1.84–1.98 Å
O ×2 at 0.4733 0.5689 0.6705; neighbours 3 V at 1.89–1.95 Å
O ×2 at 0.1253 0.5551 0.3293; neighbours 3 V at 1.74–2.00 Å
O ×2 at 0.1874 0.0628 0.4964; neighbours 3 V at 1.91–1.95 Å
F ×2 at 0.8669 0.0423 0.1727; neighbours 3 V at 2.05–2.09 Å
F ×2 at 0.5345 0.0464 0.8318; neighbours 3 V at 2.07–2.12 Å
Volume 94.2 Å³ per formula unit, formation energy -24.51 eV per formula unit